Relaxed crystal structure (calculated, ±0.03 eV/atom)

LiCoSiO4
Space group P1 (No. 1), 14 atoms in the conventional cell
Cell: a = 5.081 Å, b = 5.084 Å, c = 9.180 Å, α = 86.17 °, β = 89.61 °, γ = 60.12 °
Li ×1 at 0.9882 0.9848 0.2227; neighbours 3 O at 1.84–1.87 Å
Li ×1 at 0.9965 0.0153 0.7230; neighbours 3 O at 1.84–1.87 Å
Co ×1 at 0.3244 0.3344 0.1232; neighbours 4 O at 1.76–1.89 Å
Co ×1 at 0.6677 0.6909 0.6236; neighbours 4 O at 1.76–1.89 Å
Si ×1 at 0.3389 0.3439 0.7598; neighbours 4 O at 1.62 Å
Si ×1 at 0.6610 0.6516 0.2594; neighbours 4 O at 1.62 Å
O ×1 at 0.0165 0.3670 0.7218; neighbours 1 Si at 1.62 Å, 1 Li at 1.84 Å, 1 Co at 1.89 Å
O ×1 at 0.3388 0.6479 0.6929; neighbours 1 Si at 1.62 Å, 1 Li at 1.85 Å, 1 Co at 1.89 Å
O ×1 at 0.3955 0.3117 0.9351; neighbours 1 Si at 1.62 Å, 1 Co at 1.76 Å
O ×1 at 0.3590 0.9621 0.1988; neighbours 1 Si at 1.62 Å, 1 Li at 1.84 Å, 1 Co at 1.89 Å
O ×1 at 0.6188 0.0441 0.6947; neighbours 1 Si at 1.63 Å, 1 Co at 1.85 Å, 1 Li at 1.87 Å
O ×1 at 0.6969 0.6490 0.4346; neighbours 1 Si at 1.62 Å, 1 Co at 1.76 Å
O ×1 at 0.6367 0.3575 0.2211; neighbours 1 Si at 1.62 Å, 1 Li at 1.84 Å, 1 Co at 1.89 Å
O ×1 at 0.9613 0.6397 0.1883; neighbours 1 Si at 1.63 Å, 1 Co at 1.85 Å, 1 Li at 1.87 Å
Volume 102.5 Å³ per formula unit, formation energy -2.192 eV/atom